## Crystal structures (calculated, ±0.05 eV per atom)

### K2AuHg
Space group Imm2 (No. 44), 8 atoms in the conventional cell
Cell: a = 4.552 Å, b = 9.500 Å, c = 6.561 Å
K ×4 at 0.5000 0.8024 0.3148; neighbours 3 Au at 3.31–3.37 Å, 4 Hg at 3.67–3.83 Å, 7 K at 3.75–4.55 Å
Hg ×2 at 0.5000 0.0000 0.8052; neighbours 2 Au at 2.85 Å, 8 K at 3.67–3.83 Å
Au ×2 at 0.0000 0.0000 0.0661; neighbours 2 Hg at 2.85 Å, 6 K at 3.31–3.37 Å
Volume 141.9 Å³ per formula unit, formation energy -0.51 eV per formula unit

### Lu2AuHg
Space group Fm-3m (No. 225), 16 atoms in the conventional cell
Cell: a = 7.067 Å
Lu ×8 at 0.2500 0.7500 0.2500; neighbours 4 Hg at 3.06 Å, 4 Au at 3.06 Å, 6 Lu at 3.53 Å
Hg ×4 at 0.0000 0.0000 0.0000; neighbours 8 Lu at 3.06 Å
Au ×4 at 0.5000 0.5000 0.5000; neighbours 8 Lu at 3.06 Å
Volume 88.2 Å³ per formula unit, formation energy -2.95 eV per formula unit

### Mg3Au2Hg
Space group P4/mmm (No. 123), 6 atoms in the conventional cell
Cell: a = 3.288 Å, c = 9.987 Å
Mg ×2 at 0.5000 0.5000 0.1833; neighbours 4 Au at 2.80 Å, 4 Hg at 2.96 Å, 5 Mg at 3.16–3.29 Å
Mg ×1 at 0.5000 0.5000 0.5000; neighbours 8 Au at 2.82 Å, 6 Mg at 3.16–3.29 Å
Hg ×1 at 0.0000 0.0000 0.0000; neighbours 8 Mg at 2.96 Å, 4 Hg at 3.29 Å
Au ×2 at 0.0000 0.0000 0.3402; neighbours 8 Mg at 2.80–2.82 Å, 5 Au at 3.19–3.29 Å
Volume 107.9 Å³ per formula unit, formation energy -2.76 eV per formula unit